## Mixtures of solids and their lowest-energy products at 0 K (calculated, from a machine-learned potential)

10 PdI2 + 7 Hf -> 5 HfI4 + 2 HfPd5
Formation energies (eV): PdI2 -0.796; Hf 0.000; HfI4 -5.143; HfPd5 -4.042.
ΔE = 5×(-5.143) + 2×(-4.042) − 10×(-0.796) − 7×(0.000) ≈ -25.84 ± 0.7 eV

3 GeI4 + 4 La -> 3 Ge + 4 LaI3
Formation energies (eV): GeI4 -1.66; La 0.00; Ge 0.00; LaI3 -6.98.
ΔE = 3×(0.00) + 4×(-6.98) − 3×(-1.66) − 4×(0.00) = -22.94 ± 0.4 eV

AsF3 + Tb -> As + TbF3
Formation energies (eV): AsF3 -9.006; Tb 0.000; As 0.000; TbF3 -17.602.
ΔE = 1×(0.000) + 1×(-17.602) − 1×(-9.006) − 1×(0.000) ≈ -8.60 ± 0.1 eV

PbS + Cu: no products of lower energy found

6 Dy2S3 + 10 GeS -> 5 Ge + Dy12Ge5S28
Formation energies (eV): Dy2S3 -11.985; GeS -0.611; Ge 0.000; Dy12Ge5S28 -79.240.
ΔE = 5×(0.000) + 1×(-79.240) − 6×(-11.985) − 10×(-0.611) ≈ -1.22 ± 1.4 eV

3 ReS2 + 4 Al -> 3 Re + 2 Al2S3
Formation energies (eV): ReS2 -1.840; Al 0.000; Re 0.000; Al2S3 -6.615.
ΔE = 3×(0.000) + 2×(-6.615) − 3×(-1.840) − 4×(0.000) ≈ -7.71 ± 0.4 eV

BiF3 + Nd -> Bi + NdF3
Formation energies (eV): BiF3 -9.48; Nd 0.00; Bi 0.00; NdF3 -17.61.
ΔE = 1×(0.00) + 1×(-17.61) − 1×(-9.48) − 1×(0.00) = -8.13 ± 0.1 eV

2 Tl2S + Mo -> 4 Tl + MoS2
Formation energies (eV): Tl2S -0.87; Mo 0.00; Tl 0.00; MoS2 -2.88.
ΔE = 4×(0.00) + 1×(-2.88) − 2×(-0.87) − 1×(0.00) = -1.14 ± 0.2 eV

---

PdI2 + Cd → Pd + CdI2   -31 ± 1.8 kcal/mol
2 PmBr3 + 2 Sm → Pm + PmBr2 + 2 SmBr2   -73 ± 5 kcal/mol

---

PdI2 + ZnI2: no products of lower energy found
Ce2S3 + 3 Sr = 2 Ce + 3 SrS   -250 ± 30 kJ/mol
CaI2 + ErI3: no products of lower energy found
LiI + AcI3: no products of lower energy found
Rh2O3 + CO2: no products of lower energy found
Lu2Te3 + 3 Ba = 2 Lu + 3 BaTe   -455 ± 30 kJ/mol